Crystal structures (computed, machine-learned potential, ±1.2 kcal/mol per atom)

MoWTe2S2
Space group P3m1 (No. 156), 6 atoms in the conventional cell
Cell: a = 3.326 Å, c = 20.938 Å
Te ×1 at 0.3333 0.6667 0.0545; neighbours 3 W at 2.69 Å
Te ×1 at 0.3333 0.6667 0.2342; neighbours 3 W at 2.69 Å
Mo ×1 at 0.3333 0.6667 0.4576; neighbours 6 S at 2.44 Å
W ×1 at 0.0000 0.0000 0.1442; neighbours 6 Te at 2.69 Å, 6 W at 3.33 Å
S ×1 at 0.0000 0.0000 0.5296; neighbours 3 Mo at 2.44 Å
S ×1 at 0.0000 0.0000 0.3855; neighbours 3 Mo at 2.44 Å
Volume 200.6 Å³ per formula unit, formation energy -58 kcal/mol

EuH4NS2O8
Space group P2_1/c (No. 14), 64 atoms in the conventional cell
Cell: a = 8.738 Å, b = 7.066 Å, c = 10.641 Å, β = 91.34 °
Eu ×4 at 0.4476 0.3298 0.1520; neighbours 9 O at 2.36–2.57 Å
H ×4 at 0.1614 0.5649 0.3557; neighbours 1 N at 1.02 Å
H ×4 at 0.0907 0.7855 0.3651; neighbours 1 N at 1.03 Å
H ×4 at 0.0334 0.6407 0.2482; neighbours 1 N at 1.02 Å
H ×4 at 0.0216 0.1006 0.1068; neighbours 1 N at 1.02 Å
S ×4 at 0.3237 0.8333 0.1118; neighbours 4 O at 1.44–1.51 Å
S ×4 at 0.2353 0.1643 0.4161; neighbours 4 O at 1.44–1.50 Å
N ×4 at 0.0671 0.6479 0.3410; neighbours 4 H at 1.02 Å
O ×4 at 0.3997 0.9913 0.1839; neighbours 1 S at 1.50 Å, 2 Eu at 2.45 Å
O ×4 at 0.3874 0.6711 0.4858; neighbours 1 S at 1.46 Å, 1 Eu at 2.36 Å
O ×4 at 0.3727 0.6640 0.1887; neighbours 1 S at 1.51 Å, 2 Eu at 2.48–2.57 Å
O ×4 at 0.3749 0.0472 0.4432; neighbours 1 S at 1.50 Å, 2 Eu at 2.42–2.45 Å
O ×4 at 0.2705 0.3071 0.3193; neighbours 1 S at 1.48 Å, 1 Eu at 2.39 Å
O ×4 at 0.2119 0.2402 0.0376; neighbours 1 S at 1.48 Å, 1 Eu at 2.45 Å
O ×4 at 0.1598 0.8487 0.1074; neighbours 1 S at 1.44 Å
O ×4 at 0.1077 0.0474 0.3770; neighbours 1 S at 1.44 Å
Volume 164.2 Å³ per formula unit, formation energy -618 kcal/mol